Yb3Cd polymorphs (calculated, ±0.6 kcal/mol)

a) Pm-3m, 126.2 Å³ per formula unit, relative energy 0.0 kcal/mol; a = 5.016 Å
   Yb (0.500, 0.000, 0.000): 4 Cd at 3.55 Å, 8 Yb at 3.55 Å
   Cd (0.500, 0.500, 0.500): 12 Yb at 3.55 Å
b) Fm-3m, 125.6 Å³ per formula unit, relative energy 1.5 kcal/mol; a = 7.950 Å
   Yb (0.250, 0.250, 0.750): 10 Yb at 3.44–3.98 Å, 4 Cd at 3.44 Å
   Yb (0.000, 0.000, 0.000): 8 Yb at 3.44 Å, 6 Cd at 3.98 Å
   Cd (0.500, 0.500, 0.500): 14 Yb at 3.44–3.98 Å

Crystal structure (±0.05 eV per atom)

### Yb2CdSb2
Space group Cmc2_1 (No. 36), 20 atoms in the conventional cell
Cell: a = 4.624 Å, b = 17.352 Å, c = 7.121 Å
Yb ×4 at 0.5000 0.5204 0.2793
Yb ×4 at 0.0000 0.8023 0.4694
Cd ×4 at 0.0000 0.5985 0.6033
Sb ×4 at 0.5000 0.6781 0.4890
Sb ×4 at 0.5000 0.9320 0.5016
Volume 142.8 Å³ per formula unit, formation energy -4.54 eV per formula unit